# Relaxed crystal structure (calculated, machine-learned potential, ±0.7 kcal/mol per atom)

### NbP4O12
Space group C2/c (No. 15), 68 atoms in the conventional cell
Cell: a = 12.035 Å, b = 8.311 Å, c = 10.200 Å, β = 121.24 °
Nb ×4 at 0.0000 0.9434 0.7500
P ×8 at 0.4998 0.2347 0.0283
P ×8 at 0.7994 0.5149 0.8101
O ×8 at 0.0316 0.1244 0.9076
O ×8 at 0.4733 0.7357 0.0969
O ×8 at 0.8827 0.6116 0.9675
O ×8 at 0.6851 0.4548 0.8214
O ×8 at 0.2715 0.8995 0.1727
O ×8 at 0.6129 0.8606 0.6652
Volume 218.1 Å³ per formula unit, formation energy -949 kcal/mol